Relaxed crystal structure (computed, machine-learned potential, ±0.03 eV/atom)

### AgPdF6
Space group P-1 (No. 2), 16 atoms in the conventional cell
Cell: a = 4.929 Å, b = 4.967 Å, c = 9.896 Å, α = 77.26 °, β = 77.70 °, γ = 61.20 °
Ag ×1 at 0.0000 0.0000 0.0000; neighbours 6 F at 2.08–2.43 Å
Ag ×1 at 0.5000 0.5000 0.5000; neighbours 6 F at 2.06–2.41 Å
Pd ×2 at 0.6966 0.7863 0.7499; neighbours 6 F at 1.86–1.93 Å
F ×2 at 0.6437 0.4559 0.8618; neighbours 1 Pd at 1.86 Å, 1 Ag at 2.43 Å
F ×2 at 0.9848 0.7293 0.8675; neighbours 1 Pd at 1.90 Å, 1 Ag at 2.11 Å
F ×2 at 0.4178 0.8320 0.6310; neighbours 1 Pd at 1.90 Å, 1 Ag at 2.15 Å
F ×2 at 0.7591 0.1256 0.6356; neighbours 1 Pd at 1.93 Å, 1 Ag at 2.06 Å
F ×2 at 0.3587 0.0654 0.8675; neighbours 1 Pd at 1.93 Å, 1 Ag at 2.08 Å
F ×2 at 0.0243 0.5164 0.6356; neighbours 1 Pd at 1.87 Å, 1 Ag at 2.41 Å
Volume 102.7 Å³ per formula unit, formation energy -1.188 eV/atom